Relaxed crystal structures (calculated, from a machine-learned potential, ±1.2 kcal/mol per atom)

CeAuSb
Space group P6_3/mmc (No. 194), 6 atoms in the conventional cell
Cell: a = 4.561 Å, c = 8.405 Å
Ce ×2; neighbours 6 Sb at 3.37 Å, 6 Au at 3.37 Å, 8 Ce at 4.20–4.56 Å
Sb ×2; neighbours 3 Au at 2.63 Å, 6 Ce at 3.37 Å
Au ×2; neighbours 3 Sb at 2.63 Å, 6 Ce at 3.37 Å
Volume 75.7 Å³ per formula unit, formation energy -66 kcal/mol

Dy3Pd2
Space group P4/mbm (No. 127), 10 atoms in the conventional cell
Cell: a = 7.699 Å, c = 3.902 Å
Dy ×4; neighbours 6 Pd at 2.96–3.01 Å, 11 Dy at 3.48–4.07 Å
Dy ×2; neighbours 4 Pd at 3.01 Å, 10 Dy at 3.48–3.90 Å
Pd ×4; neighbours 1 Pd at 2.88 Å, 8 Dy at 2.96–3.01 Å
Volume 115.6 Å³ per formula unit, formation energy -86 kcal/mol

---

Relaxed crystal structure

### Lu2CdTl
Space group Fm-3m (No. 225), 16 atoms in the conventional cell
Cell: a = 7.309 Å
Lu ×8; neighbours 4 Tl at 3.16 Å, 4 Cd at 3.16 Å, 6 Lu at 3.65 Å
Tl ×4; neighbours 8 Lu at 3.16 Å
Cd ×4; neighbours 8 Lu at 3.16 Å
Volume 97.6 Å³ per formula unit, formation energy -35 kcal/mol